# Crystal structures (computed, machine-learned potential, ±1.2 kcal/mol per atom)

### NaLi2TiF6
Space group P-1 (No. 2), 10 atoms in the conventional cell
Cell: a = 5.098 Å, b = 5.162 Å, c = 5.923 Å, α = 64.85 °, β = 65.36 °, γ = 60.99 °
Na ×1 at 0.5000 0.5000 0.5000; neighbours 6 F at 2.27–2.33 Å
Li ×2 at 0.6976 0.6740 0.9343; neighbours 6 F at 1.90–2.28 Å
Ti ×1 at 0.0000 0.0000 0.0000; neighbours 6 F at 1.92–2.00 Å
F ×2 at 0.0853 0.3855 0.8000; neighbours 2 Li at 1.90–2.12 Å, 1 Ti at 1.99 Å, 1 Na at 2.27 Å
F ×2 at 0.2568 0.9271 0.1996; neighbours 1 Ti at 1.92 Å, 2 Li at 1.96–2.28 Å, 1 Na at 2.33 Å
F ×2 at 0.6142 0.2730 0.1951; neighbours 2 Li at 1.90–2.11 Å, 1 Ti at 2.00 Å, 1 Na at 2.29 Å
Volume 118.9 Å³ per formula unit, formation energy -767 kcal/mol

### U2AsS2
Space group Pmm2 (No. 25), 5 atoms in the conventional cell
Cell: a = 3.760 Å, b = 3.844 Å, c = 8.246 Å
U ×1 at 0.5000 0.0000 0.1732; neighbours 2 S at 2.66 Å, 4 As at 2.96 Å
U ×1 at 0.5000 0.5000 0.7321; neighbours 5 S at 2.73–2.78 Å, 2 As at 3.04 Å
As ×1 at 0.0000 0.5000 0.0223; neighbours 6 U at 2.96–3.04 Å
S ×1 at 0.0000 0.0000 0.6770; neighbours 4 U at 2.73 Å
S ×1 at 0.5000 0.5000 0.3954; neighbours 3 U at 2.66–2.78 Å
Volume 119.2 Å³ per formula unit, formation energy -157 kcal/mol

### FeH2PO4
Space group P1 (No. 1), 32 atoms in the conventional cell
Cell: a = 5.256 Å, b = 8.469 Å, c = 9.436 Å, α = 89.91 °, β = 89.00 °, γ = 89.59 °
Fe ×1 at 0.9993 0.8079 0.3086; neighbours 4 O at 1.85 Å
Fe ×1 at 0.0005 0.1295 0.6915; neighbours 4 O at 1.85 Å
Fe ×1 at 0.4990 0.6310 0.8086; neighbours 4 O at 1.85 Å
Fe ×1 at 0.5011 0.3063 0.1916; neighbours 4 O at 1.85 Å
P ×1 at 0.0100 0.7535 0.6434; neighbours 4 O at 1.52 Å
P ×1 at 0.9901 0.1839 0.3567; neighbours 4 O at 1.52 Å
P ×1 at 0.4977 0.6866 0.1448; neighbours 4 O at 1.53 Å
P ×1 at 0.5021 0.2506 0.8554; neighbours 4 O at 1.53 Å
H ×1 at 0.9290 0.9706 0.9971
H ×1 at 0.9883 0.4520 0.9639
H ×1 at 0.5879 0.6000 0.4595; neighbours 1 H at 0.74 Å
H ×1 at 0.4118 0.3377 0.5408; neighbours 1 H at 0.74 Å
H ×1 at 0.0703 0.9662 0.0029
H ×1 at 0.0135 0.4885 0.0340
H ×1 at 0.4484 0.6132 0.4598; neighbours 1 H at 0.74 Å
H ×1 at 0.5512 0.3241 0.5403; neighbours 1 H at 0.74 Å
O ×1 at 0.7397 0.7400 0.7029; neighbours 1 P at 1.52 Å, 1 Fe at 1.85 Å
O ×1 at 0.2606 0.1973 0.2975; neighbours 1 P at 1.52 Å, 1 Fe at 1.85 Å
O ×1 at 0.7711 0.7067 0.1932; neighbours 1 P at 1.53 Å, 1 Fe at 1.85 Å
O ×1 at 0.2287 0.2306 0.8070; neighbours 1 P at 1.53 Å, 1 Fe at 1.85 Å
O ×1 at 0.0132 0.7112 0.4859; neighbours 1 P at 1.53 Å, 1 Fe at 1.86 Å
O ×1 at 0.9864 0.2262 0.5142; neighbours 1 P at 1.53 Å, 1 Fe at 1.86 Å
O ×1 at 0.4831 0.7238 0.9868; neighbours 1 P at 1.53 Å, 1 Fe at 1.86 Å
O ×1 at 0.5169 0.2135 0.0134; neighbours 1 P at 1.53 Å, 1 Fe at 1.86 Å
O ×1 at 0.1852 0.6397 0.7214; neighbours 1 P at 1.53 Å, 1 Fe at 1.86 Å
O ×1 at 0.8153 0.2977 0.2784; neighbours 1 P at 1.53 Å, 1 Fe at 1.86 Å
O ×1 at 0.3221 0.8006 0.2258; neighbours 1 P at 1.53 Å, 1 Fe at 1.86 Å
O ×1 at 0.6777 0.1367 0.7743; neighbours 1 P at 1.53 Å, 1 Fe at 1.86 Å
O ×1 at 0.1047 0.9226 0.6623; neighbours 1 P at 1.53 Å, 1 Fe at 1.85 Å
O ×1 at 0.8953 0.0147 0.3378; neighbours 1 P at 1.53 Å, 1 Fe at 1.85 Å
O ×1 at 0.4114 0.5170 0.1725; neighbours 1 P at 1.53 Å, 1 Fe at 1.85 Å
O ×1 at 0.5885 0.4203 0.8277; neighbours 1 P at 1.53 Å, 1 Fe at 1.85 Å
Volume 105.0 Å³ per formula unit, formation energy -301 kcal/mol

### Nd15B6C20
Space group P-1 (No. 2), 41 atoms in the conventional cell
Cell: a = 8.278 Å, b = 8.340 Å, c = 9.055 Å, α = 84.11 °, β = 85.17 °, γ = 89.74 °
Nd ×2 at 0.8089 0.4052 0.9366; neighbours 8 C at 2.58–2.99 Å, 2 B at 3.08–3.33 Å, 10 Nd at 3.65–4.51 Å
Nd ×2 at 0.9350 0.1409 0.6430; neighbours 8 C at 2.44–3.41 Å, 2 B at 2.79–3.12 Å, 11 Nd at 3.41–4.75 Å
Nd ×2 at 0.5436 0.3415 0.6454; neighbours 8 C at 2.49–3.20 Å, 2 B at 2.78–3.16 Å, 10 Nd at 3.49–3.84 Å
Nd ×2 at 0.2584 0.2758 0.3603; neighbours 7 C at 2.43–3.22 Å, 2 B at 2.77–2.85 Å, 11 Nd at 3.42–4.82 Å
Nd ×2 at 0.4034 0.2005 0.0098; neighbours 8 C at 2.66–3.13 Å, 2 B at 2.71–2.91 Å, 10 Nd at 3.42–4.77 Å
Nd ×2 at 0.1335 0.5294 0.6449; neighbours 6 C at 2.59–2.99 Å, 3 B at 2.79–3.08 Å, 11 Nd at 3.58–4.77 Å
Nd ×1 at 0.0000 0.0000 0.0000; neighbours 6 C at 2.66–2.86 Å, 4 B at 2.69–2.94 Å, 10 Nd at 3.41–4.82 Å
Nd ×2 at 0.6712 0.0660 0.3484; neighbours 6 C at 2.57–3.18 Å, 3 B at 3.02–3.07 Å, 12 Nd at 3.68–4.51 Å
B ×2 at 0.1979 0.2275 0.7913; neighbours 2 C at 1.46–1.49 Å, 6 Nd at 2.71–3.16 Å
B ×2 at 0.4425 0.6064 0.7910; neighbours 2 C at 1.45–1.48 Å, 6 Nd at 2.78–3.08 Å
B ×2 at 0.9928 0.2048 0.2114; neighbours 2 C at 1.45–1.48 Å, 6 Nd at 2.69–3.33 Å
C ×2 at 0.1648 0.5653 0.3507; neighbours 6 Nd at 2.53–2.64 Å
C ×2 at 0.1142 0.2987 0.9213; neighbours 1 C at 1.41 Å, 1 B at 1.49 Å, 6 Nd at 2.67–3.41 Å
C ×2 at 0.5668 0.3601 0.3687; neighbours 1 B at 1.45 Å, 5 Nd at 2.49–2.66 Å
C ×2 at 0.3045 0.8894 0.0978; neighbours 1 C at 1.36 Å, 6 Nd at 2.66–3.20 Å
C ×2 at 0.0871 0.2844 0.0777; neighbours 1 C at 1.41 Å, 1 B at 1.48 Å, 5 Nd at 2.66–3.02 Å
C ×2 at 0.3511 0.9416 0.2247; neighbours 2 C at 1.33–1.36 Å, 6 Nd at 2.62–3.22 Å
C ×2 at 0.9602 0.1672 0.3715; neighbours 1 B at 1.45 Å, 5 Nd at 2.44–2.72 Å
C ×2 at 0.4988 0.5082 0.9219; neighbours 1 C at 1.41 Å, 1 B at 1.48 Å, 5 Nd at 2.71–2.98 Å
C ×2 at 0.2413 0.2344 0.6309; neighbours 1 B at 1.46 Å, 5 Nd at 2.43–2.68 Å
C ×2 at 0.3675 0.9708 0.3646; neighbours 1 C at 1.33 Å, 5 Nd at 2.58–2.71 Å
Volume 619.6 Å³ per formula unit, formation energy -358 kcal/mol

### LiMg
Space group Amm2 (No. 38), 12 atoms in the conventional cell
Cell: a = 4.913 Å, b = 3.478 Å, c = 14.713 Å
Li ×2 at 0.5000 0.5000 0.5272; neighbours 6 Li at 2.98–3.01 Å, 2 Mg at 3.04 Å
Li ×2 at 0.5000 0.5000 0.8625; neighbours 2 Li at 2.98 Å, 6 Mg at 2.99–3.01 Å
Li ×2 at 0.0000 0.0000 0.5276; neighbours 4 Mg at 2.94–2.98 Å, 4 Li at 3.01 Å
Mg ×2 at 0.5000 0.0000 0.6971; neighbours 4 Li at 2.99–3.04 Å, 8 Mg at 3.01–3.48 Å
Mg ×2 at 0.0000 0.0000 0.8633; neighbours 6 Li at 2.98–3.01 Å, 6 Mg at 3.10–3.48 Å
Mg ×2 at 0.0000 0.5000 0.6890; neighbours 2 Li at 2.94 Å, 8 Mg at 3.01–3.48 Å
Volume 41.9 Å³ per formula unit, formation energy -1 kcal/mol

### KInTe2
Space group I4/mcm (No. 140), 16 atoms in the conventional cell
Cell: a = 8.527 Å, c = 7.283 Å
K ×4 at 0.0000 0.0000 0.7500; neighbours 8 Te at 3.63 Å, 2 K at 3.64 Å, 4 In at 4.26 Å
In ×4 at 0.0000 0.5000 0.2500; neighbours 4 Te at 2.81 Å, 4 K at 4.26 Å
Te ×8 at 0.1771 0.3229 0.0000; neighbours 2 In at 2.81 Å, 4 K at 3.63 Å
Volume 132.4 Å³ per formula unit, formation energy -79 kcal/mol
Same arrangement of atoms: RbInTe2

### KFeI3
Space group Pnma (No. 62), 20 atoms in the conventional cell
Cell: a = 9.924 Å, b = 4.268 Å, c = 15.886 Å
K ×4 at 0.5598 0.2500 0.6729; neighbours 9 I at 3.57–4.31 Å
Fe ×4 at 0.8380 0.2500 0.4468; neighbours 6 I at 2.74–2.91 Å
I ×4 at 0.5210 0.7500 0.1022; neighbours 3 Fe at 2.84–2.91 Å, 2 K at 3.66–4.31 Å
I ×4 at 0.6725 0.7500 0.5070; neighbours 2 Fe at 2.86 Å, 3 K at 3.57–3.67 Å
I ×4 at 0.7221 0.2500 0.2905; neighbours 1 Fe at 2.74 Å, 4 K at 3.57 Å
Volume 168.2 Å³ per formula unit, formation energy -105 kcal/mol

### Ba3NdRu2O9
Space group P6_3/mmc (No. 194), 30 atoms in the conventional cell
Cell: a = 5.899 Å, c = 14.684 Å
Ba ×4 at 0.6667 0.3333 0.1005; neighbours 12 O at 2.84–3.24 Å
Ba ×2 at 0.0000 0.0000 0.7500; neighbours 12 O at 2.95 Å
Nd ×2 at 0.0000 0.0000 0.0000; neighbours 6 O at 2.26 Å
Ru ×4 at 0.6667 0.3333 0.8346; neighbours 6 O at 1.92–2.02 Å, 1 Ru at 2.48 Å
O ×12 at 0.8224 0.6447 0.5918; neighbours 1 Ru at 1.92 Å, 1 Nd at 2.26 Å, 4 Ba at 2.95–3.24 Å
O ×6 at 0.9796 0.4898 0.7500; neighbours 2 Ru at 2.02 Å, 4 Ba at 2.84–2.95 Å
Volume 221.3 Å³ per formula unit, formation energy -843 kcal/mol
Same arrangement of atoms: Ba3LaIr2O9, Ba3ErRu2O9, Ba3SmRu2O9, Ba3YRu2O9